Relaxed crystal structure (computed, machine-learned potential, ±0.7 kcal/mol per atom)

### LiCr2O5
Space group P2_1 (No. 4), 32 atoms in the conventional cell
Cell: a = 5.934 Å, b = 7.997 Å, c = 7.980 Å, β = 90.31 °
Li ×2 at 0.5042 0.6588 0.9048; neighbours 4 O at 1.89–2.03 Å
Li ×2 at 0.9964 0.8475 0.4051; neighbours 4 O at 1.87–1.94 Å
Cr ×2 at 0.7573 0.9879 0.7592; neighbours 6 O at 1.81–2.15 Å
Cr ×2 at 0.2514 0.0010 0.7537; neighbours 6 O at 1.93–2.03 Å
Cr ×2 at 0.0110 0.6609 0.9011; neighbours 4 O at 1.60–1.78 Å
Cr ×2 at 0.4981 0.8328 0.4089; neighbours 4 O at 1.60–1.72 Å
O ×2 at 0.5033 0.4910 0.7145; neighbours 1 Cr at 1.60 Å, 1 Li at 2.03 Å
O ×2 at 0.7717 0.7839 0.8768; neighbours 2 Cr at 1.74–1.88 Å, 1 Li at 1.89 Å
O ×2 at 0.2356 0.7881 0.8682; neighbours 2 Cr at 1.70–1.93 Å, 1 Li at 1.92 Å
O ×2 at 0.5189 0.0625 0.8798; neighbours 2 Cr at 1.82–1.94 Å, 1 Li at 1.89 Å
O ×2 at 0.0033 0.0946 0.8867; neighbours 3 Cr at 1.78–1.97 Å
O ×2 at 0.0050 0.0087 0.2292; neighbours 1 Cr at 1.60 Å, 1 Li at 1.91 Å
O ×2 at 0.7247 0.7170 0.3747; neighbours 2 Cr at 1.66–2.01 Å, 1 Li at 1.93 Å
O ×2 at 0.2718 0.7187 0.3779; neighbours 2 Cr at 1.64–2.15 Å, 1 Li at 1.94 Å
O ×2 at 0.0113 0.4425 0.3803; neighbours 2 Cr at 1.81–1.94 Å, 1 Li at 1.87 Å
O ×2 at 0.4983 0.4040 0.3879; neighbours 3 Cr at 1.72–2.03 Å
Volume 94.7 Å³ per formula unit, formation energy -359 kcal/mol